## Polymorphs of Li5Co3Cr2O10 (computed, ±7 meV/atom)

a) P1, 164.7 Å³ per formula unit, relative energy 3 meV/atom; a = 4.966 Å, b = 7.570 Å, c = 9.808 Å, α = 71.2 °, β = 80.3 °, γ = 71.1 °
   Li: 6 O at 1.96–2.24 Å
   Cr: 6 O at 1.81–2.12 Å
   Co: 6 O at 1.89–2.11 Å
   O: 0 to 3 Co at 1.89–2.11 Å, 1 to 2 Cr at 1.81–2.12 Å, 2 to 4 Li at 1.96–2.24 Å

b) P1, 166.7 Å³ per formula unit, relative energy 0 meV/atom; a = 4.913 Å, b = 5.026 Å, c = 7.564 Å, α = 70.9 °, β = 71.1 °, γ = 80.6 °
   Li: 6 O at 1.98–2.25 Å
   Cr: 6 O at 1.82–2.02 Å
   Co: 6 O at 1.90–2.12 Å
   O: 0 to 3 Co at 1.90–2.12 Å, 1 to 2 Cr at 1.82–2.02 Å, 2 to 4 Li at 1.98–2.25 Å


## Polymorphs of Li2Co3CrO8 (±9 kJ/mol)

a) P6_3mc, 122.4 Å³ per formula unit, relative energy 33.8 kJ/mol; a = 5.598 Å, c = 9.021 Å
   Li: 4 O at 1.71–1.92 Å
   Cr: 6 O at 1.89–1.98 Å
   Co: 6 O at 1.85–1.92 Å
   O: 1 Li at 1.71–1.92 Å, 0 to 1 Cr at 1.89–1.98 Å, 2 to 3 Co at 1.85–1.92 Å

b) R-3m, 126.9 Å³ per formula unit, relative energy 3.9 kJ/mol; a = 5.654 Å, c = 13.752 Å
   Li: 4 O at 1.89–1.92 Å
   Cr: 6 O at 1.91 Å
   Co: 6 O at 1.89 Å
   O: 1 Li at 1.89–1.92 Å, 2 to 3 Co at 1.89 Å, 0 to 1 Cr at 1.91 Å

c) C2/m, 128.8 Å³ per formula unit, relative energy 72.4 kJ/mol; a = 9.649 Å, b = 5.618 Å, c = 5.751 Å, β = 124.3 °
   Li: 6 O at 2.10–2.12 Å
   Cr: 6 O at 1.90–1.93 Å
   Co: 6 O at 1.87–1.91 Å
   O: 2 to 3 Co at 1.87–1.91 Å, 1 to 2 Li at 2.10–2.12 Å, 0 to 1 Cr at 1.90–1.93 Å

d) P4_1, 126.5 Å³ per formula unit, relative energy 0.0 kJ/mol; a = 7.914 Å, c = 8.077 Å
   Li: 4 O at 1.89–1.91 Å
   Cr: 6 O at 1.86–1.94 Å
   Co: 6 O at 1.88–1.92 Å
   O: 2 to 3 Co at 1.88–1.92 Å, 1 Li at 1.89–1.91 Å, 0 to 1 Cr at 1.86–1.94 Å